Relaxed crystal structure (computed, from a machine-learned potential, ±0.03 eV per atom)

Mn3B7BrO13
Space group Pca2_1 (No. 29), 96 atoms in the conventional cell
Cell: a = 8.674 Å, b = 8.654 Å, c = 12.271 Å
Mn ×4 at 0.2396 0.2479 0.7682; neighbours 4 O at 2.07–2.14 Å, 1 Br at 2.74 Å
Mn ×4 at 0.9895 0.5287 0.9909; neighbours 4 O at 2.10–2.15 Å, 2 Br at 2.77–3.36 Å
Mn ×4 at 0.0117 0.0284 0.4946; neighbours 4 O at 2.08–2.15 Å, 2 Br at 2.76–3.36 Å
B ×4 at 0.7452 0.4021 0.3239; neighbours 4 O at 1.44–1.56 Å
B ×4 at 0.5015 0.9960 0.2455; neighbours 4 O at 1.45–1.49 Å
B ×4 at 0.0461 0.7494 0.6447; neighbours 3 O at 1.37 Å
B ×4 at 0.0009 0.4968 0.2439; neighbours 4 O at 1.46–1.49 Å
B ×4 at 0.2426 0.7469 0.4977; neighbours 4 O at 1.45–1.49 Å
B ×4 at 0.2545 0.9006 0.8246; neighbours 4 O at 1.45–1.55 Å
B ×4 at 0.5957 0.2501 0.1736; neighbours 4 O at 1.45–1.54 Å
Br ×4 at 0.2413 0.2496 0.4909; neighbours 5 Mn at 2.74–3.36 Å
O ×4 at 0.5297 0.6595 0.7208; neighbours 2 B at 1.46 Å, 1 Mn at 2.07 Å
O ×4 at 0.0929 0.5570 0.8356; neighbours 2 B at 1.45 Å, 1 Mn at 2.12 Å
O ×4 at 0.1637 0.4753 0.2687; neighbours 2 B at 1.44 Å, 1 Mn at 2.14 Å
O ×4 at 0.5909 0.0379 0.3415; neighbours 2 B at 1.46 Å, 1 Mn at 2.08 Å
O ×4 at 0.6627 0.9862 0.7665; neighbours 2 B at 1.45 Å, 1 Mn at 2.13 Å
O ×4 at 0.8235 0.3744 0.9304; neighbours 2 B at 1.45 Å, 1 Mn at 2.10 Å
O ×4 at 0.4526 0.9073 0.6541; neighbours 2 B at 1.45 Å, 1 Mn at 2.10 Å
O ×4 at 0.5383 0.8318 0.2190; neighbours 2 B at 1.37–1.49 Å, 1 Mn at 2.13 Å
O ×4 at 0.8816 0.1750 0.0609; neighbours 2 B at 1.37–1.49 Å, 1 Mn at 2.15 Å
O ×4 at 0.0369 0.5917 0.6433; neighbours 2 B at 1.37–1.49 Å, 1 Mn at 2.15 Å
O ×4 at 0.3163 0.8625 0.4281; neighbours 2 B at 1.45 Å, 1 Mn at 2.11 Å
O ×4 at 0.3571 0.6802 0.5712; neighbours 2 B at 1.45 Å, 1 Mn at 2.11 Å
O ×4 at 0.7711 0.2502 0.7571; neighbours 3 B at 1.54 Å
Volume 230.3 Å³ per formula unit, formation energy −62.28 eV per formula unit